## Crystal structure (calculated, ±0.05 eV per atom)

### OsN2
Space group P2_1/c (No. 14), 12 atoms in the conventional cell
Cell: a = 4.879 Å, b = 4.870 Å, c = 4.923 Å, β = 111.04 °
Os ×4; neighbours 6 N at 2.03–2.14 Å, 1 Os at 2.45 Å
N ×4; neighbours 1 N at 1.44 Å, 3 Os at 2.03–2.06 Å
N ×4; neighbours 1 N at 1.44 Å, 3 Os at 2.08–2.14 Å
Volume 27.3 Å³ per formula unit, formation energy 1.88 eV per formula unit